Crystal structure (computed, from a machine-learned potential, ±1.2 kcal/mol per atom)

LiCrH2PO5
Space group Pna2_1 (No. 33), 40 atoms in the conventional cell
Cell: a = 9.998 Å, b = 8.285 Å, c = 4.985 Å
Li ×4 at 0.3115 0.2942 0.7193; neighbours 4 O at 1.91–1.97 Å
Cr ×4 at 0.3917 0.0960 0.2821; neighbours 5 O at 2.04–2.20 Å
P ×4 at 0.2984 0.9184 0.7001; neighbours 4 O at 1.51–1.57 Å
H ×4 at 0.5074 0.5349 0.3269; neighbours 1 O at 0.97 Å
H ×4 at 0.4255 0.6331 0.1300; neighbours 1 O at 0.97 Å
O ×4 at 0.4835 0.4048 0.6602; neighbours 2 H at 0.97 Å, 1 Li at 1.97 Å
O ×4 at 0.4373 0.9011 0.5572; neighbours 1 P at 1.57 Å, 2 Cr at 2.04–2.17 Å
O ×4 at 0.2547 0.0852 0.5865; neighbours 1 P at 1.56 Å, 1 Li at 1.94 Å, 1 Cr at 2.05 Å
O ×4 at 0.3112 0.9150 0.0016; neighbours 1 P at 1.51 Å, 1 Li at 1.92 Å, 1 Cr at 2.20 Å
O ×4 at 0.2994 0.2892 0.1022; neighbours 1 P at 1.53 Å, 1 Li at 1.91 Å, 1 Cr at 2.05 Å
Volume 103.2 Å³ per formula unit, formation energy -466 kcal/mol